Crystal structures (calculated, ±5 kJ/mol per atom)

LiFeSiO4
Space group P2_1/c (No. 14), 28 atoms in the conventional cell
Cell: a = 5.586 Å, b = 5.931 Å, c = 10.339 Å, β = 112.28 °
Li ×4 at 0.0928 0.0071 0.2996
Fe ×4 at 0.5422 0.1629 0.8973
Si ×4 at 0.3471 0.1523 0.6233
O ×4 at 0.2010 0.1831 0.7328
O ×4 at 0.3569 0.6395 0.7606
O ×4 at 0.2718 0.9294 0.5250
O ×4 at 0.3300 0.3685 0.5209
Volume 79.2 Å³ per formula unit, formation energy -1624 kJ/mol

---

Fe3GaAs
Space group P-6m2 (No. 187), 5 atoms in the conventional cell
Cell: a = 4.045 Å, c = 4.862 Å
Ga ×1 at 0.0000 0.0000 0.5000
Fe ×2 at 0.3333 0.6667 0.7510
Fe ×1 at 0.6667 0.3333 0.5000
As ×1 at 0.6667 0.3333 0.0000
Volume 68.9 Å³ per formula unit, formation energy -44 kJ/mol